Relaxed crystal structure (computed, machine-learned potential, ±0.03 eV/atom)

### CaSiGe3S5O24
Space group P1 (No. 1), 102 atoms in the conventional cell
Cell: a = 8.190 Å, b = 8.202 Å, c = 21.617 Å, α = 90.45 °, β = 90.21 °, γ = 119.85 °
Ca: neighbours 6 O at 2.14–2.34 Å
Si: neighbours 4 O at 1.55–1.68 Å
Ge: neighbours 6 O at 1.72–2.05 Å
S: neighbours 4 O at 1.42–1.52 Å
O: neighbours 0 to 1 S at 1.42–1.52 Å, 0 to 1 Ca at 2.14–2.34 Å, 0 to 1 Ge at 1.72–2.05 Å, 0 to 1 Si at 1.55–1.68 Å
Volume 419.8 Å³ per formula unit, formation energy -1.819 eV/atom